Relaxed crystal structures (computed, machine-learned potential, ±1.2 kcal/mol per atom)

MgCo4Cr2O12
Space group P1 (No. 1), 19 atoms in the conventional cell
Cell: a = 4.859 Å, b = 4.860 Å, c = 9.370 Å, α = 85.59 °, β = 80.30 °, γ = 60.02 °
Mg ×1 at 0.4185 0.3217 0.7472; neighbours 6 O at 2.07–2.14 Å
Cr ×1 at 0.9891 0.9962 0.0245; neighbours 6 O at 1.81–2.00 Å
Cr ×1 at 0.5254 0.9775 0.4656; neighbours 6 O at 1.77–2.02 Å
Co ×1 at 0.8432 0.3259 0.4903; neighbours 6 O at 1.87–1.93 Å
Co ×1 at 0.6658 0.6632 0.0061; neighbours 6 O at 1.87–1.91 Å
Co ×1 at 0.3270 0.3292 0.0234; neighbours 6 O at 1.86–1.90 Å
Co ×1 at 0.1747 0.6599 0.4901; neighbours 6 O at 1.87–1.94 Å
O ×1 at 0.6853 0.3259 0.9044; neighbours 2 Co at 1.90–1.91 Å, 1 Cr at 1.98 Å, 1 Mg at 2.13 Å
O ×1 at 0.2980 0.6732 0.1136; neighbours 1 Cr at 1.81 Å, 2 Co at 1.86 Å
O ×1 at 0.4730 0.6519 0.5970; neighbours 2 Co at 1.88 Å, 1 Cr at 2.02 Å, 1 Mg at 2.14 Å
O ×1 at 0.8838 0.6522 0.3816; neighbours 1 Cr at 1.77 Å, 2 Co at 1.89 Å
O ×1 at 0.2089 0.9906 0.3872; neighbours 1 Cr at 1.78 Å, 2 Co at 1.87 Å
O ×1 at 0.3650 0.0097 0.9049; neighbours 2 Co at 1.89 Å, 1 Cr at 2.00 Å, 1 Mg at 2.11 Å
O ×1 at 0.6354 0.9876 0.1173; neighbours 1 Cr at 1.81 Å, 2 Co at 1.87 Å
O ×1 at 0.9520 0.3330 0.1134; neighbours 1 Cr at 1.81 Å, 2 Co at 1.87 Å
O ×1 at 0.7926 0.0031 0.5957; neighbours 2 Co at 1.89–1.94 Å, 1 Cr at 1.98 Å, 1 Mg at 2.09 Å
O ×1 at 0.1550 0.3217 0.5951; neighbours 2 Co at 1.89–1.93 Å, 1 Cr at 2.02 Å, 1 Mg at 2.07 Å
O ×1 at 0.5442 0.3255 0.3882; neighbours 1 Cr at 1.83 Å, 2 Co at 1.87 Å
O ×1 at 0.0490 0.6465 0.9043; neighbours 2 Co at 1.90 Å, 1 Cr at 1.98 Å, 1 Mg at 2.13 Å
Volume 188.9 Å³ per formula unit, formation energy -676 kcal/mol

---

CsMgInF6
Space group Imma (No. 74), 36 atoms in the conventional cell
Cell: a = 7.360 Å, b = 7.653 Å, c = 10.537 Å
Cs ×4 at 0.5000 0.2500 0.5936; neighbours 12 F at 3.08–3.68 Å
Mg ×4 at 0.7500 0.7500 0.7500; neighbours 6 F at 1.92–1.99 Å
In ×4 at 0.0000 0.0000 0.5000; neighbours 6 F at 2.04–2.10 Å
F ×16 at 0.2052 0.9346 0.6208; neighbours 1 Mg at 1.99 Å, 1 In at 2.04 Å, 2 Cs at 3.26–3.44 Å
F ×4 at 0.0000 0.2500 0.5820; neighbours 2 In at 2.10 Å, 3 Cs at 3.42–3.68 Å
F ×4 at 0.5000 0.2500 0.3014; neighbours 2 Mg at 1.92 Å, 1 Cs at 3.08 Å
Volume 148.4 Å³ per formula unit, formation energy -674 kcal/mol

---

AgCu2S2O10
Space group P-1 (No. 2), 15 atoms in the conventional cell
Cell: a = 4.836 Å, b = 5.344 Å, c = 7.567 Å, α = 72.19 °, β = 76.53 °, γ = 81.54 °
Cu ×1 at 0.0000 0.5000 0.0000; neighbours 6 O at 1.94–2.36 Å
Cu ×1 at 0.5000 0.0000 0.0000; neighbours 6 O at 1.94–2.30 Å
Ag ×1 at 0.5000 0.5000 0.5000; neighbours 4 O at 2.28–2.73 Å
S ×2 at 0.0756 0.0625 0.7276; neighbours 4 O at 1.44–1.50 Å
O ×2 at 0.1946 0.1593 0.8591; neighbours 1 S at 1.50 Å, 2 Cu at 1.96–2.36 Å
O ×2 at 0.2016 0.1886 0.5337; neighbours 1 S at 1.44 Å, 1 Ag at 2.28 Å
O ×2 at 0.7638 0.1366 0.7640; neighbours 1 S at 1.48 Å, 1 Cu at 1.94 Å, 1 Ag at 2.73 Å
O ×2 at 0.1327 0.7730 0.7712; neighbours 1 S at 1.48 Å, 1 Cu at 1.94 Å
O ×2 at 0.5948 0.5855 0.9558; neighbours 1 O at 1.31 Å, 2 Cu at 2.03–2.30 Å
Volume 180.5 Å³ per formula unit, formation energy -364 kcal/mol

---

La2Rh3Ge5
Space group Ibam (No. 72), 40 atoms in the conventional cell
Cell: a = 10.136 Å, b = 12.069 Å, c = 6.018 Å
La ×8 at 0.7320 0.6330 0.0000; neighbours 10 Ge at 3.03–3.31 Å, 7 Rh at 3.19–3.52 Å, 4 La at 4.14–4.40 Å
Ge ×4 at 0.5000 0.5000 0.2500; neighbours 4 Rh at 2.50 Å, 4 La at 3.22 Å
Ge ×8 at 0.0000 0.7248 0.7500; neighbours 3 Rh at 2.48–2.71 Å, 2 Ge at 2.66 Å, 4 La at 3.28–3.30 Å
Ge ×8 at 0.1579 0.3998 0.5000; neighbours 3 Rh at 2.43–2.51 Å, 2 Ge at 2.66 Å, 4 La at 3.03–3.31 Å
Rh ×8 at 0.1073 0.8607 0.5000; neighbours 5 Ge at 2.43–2.50 Å, 5 La at 3.19–3.52 Å
Rh ×4 at 0.0000 0.5000 0.7500; neighbours 6 Ge at 2.51–2.71 Å, 2 Rh at 3.01 Å, 4 La at 3.50 Å
Volume 184.1 Å³ per formula unit, formation energy -207 kcal/mol

---

Zn2P2O11F2
Space group P1 (No. 1), 34 atoms in the conventional cell
Cell: a = 7.766 Å, b = 8.562 Å, c = 8.866 Å, α = 67.15 °, β = 74.68 °, γ = 70.86 °
Zn ×1 at 0.8859 0.6089 0.0616; neighbours 3 O at 1.83–1.98 Å
Zn ×1 at 0.6069 0.0638 0.3745; neighbours 4 O at 1.86–2.21 Å
Zn ×1 at 0.4986 0.4354 0.7557; neighbours 4 O at 1.92–1.94 Å
Zn ×1 at 0.4920 0.5092 0.2466; neighbours 4 O at 1.87–2.06 Å
P ×1 at 0.7687 0.3102 0.0256; neighbours 3 O at 1.48–1.56 Å, 1 F at 1.54 Å
P ×1 at 0.2532 0.6907 0.9490; neighbours 3 O at 1.50–1.52 Å, 1 F at 1.54 Å
P ×1 at 0.3375 0.2852 0.5771; neighbours 3 O at 1.50 Å, 1 F at 1.54 Å
P ×1 at 0.7092 0.6664 0.3947; neighbours 3 O at 1.48–1.55 Å, 1 F at 1.54 Å
O ×1 at 0.6727 0.2957 0.9095; neighbours 1 P at 1.48 Å, 1 Zn at 1.94 Å
O ×1 at 0.4047 0.6495 0.0453; neighbours 1 P at 1.50 Å, 1 Zn at 1.88 Å
O ×1 at 0.8356 0.4734 0.9665; neighbours 1 P at 1.50 Å, 1 Zn at 1.85 Å
O ×1 at 0.0606 0.7161 0.0497; neighbours 1 P at 1.52 Å, 1 Zn at 1.83 Å
O ×1 at 0.6573 0.2823 0.2040; neighbours 1 P at 1.56 Å, 2 Zn at 1.98–2.06 Å
O ×1 at 0.2807 0.5673 0.8569; neighbours 1 P at 1.50 Å, 1 Zn at 1.92 Å
O ×1 at 0.3895 0.1350 0.5104; neighbours 1 P at 1.51 Å, 1 Zn at 1.87 Å
O ×1 at 0.6836 0.8611 0.3176; neighbours 1 P at 1.50 Å, 1 Zn at 1.86 Å
O ×1 at 0.3203 0.4619 0.4410; neighbours 1 P at 1.52 Å, 1 Zn at 1.87 Å
O ×1 at 0.5921 0.6040 0.5553; neighbours 1 P at 1.48 Å, 1 Zn at 1.94 Å
O ×1 at 0.4586 0.2573 0.6973; neighbours 1 P at 1.50 Å, 1 Zn at 1.92 Å
O ×1 at 0.6976 0.5934 0.2632; neighbours 1 P at 1.55 Å, 2 Zn at 1.98–2.01 Å
O ×1 at 0.9240 0.0714 0.6814; neighbours 1 O at 1.24 Å
O ×1 at 0.1097 0.8731 0.2957; neighbours 1 O at 1.27 Å
O ×1 at 0.8349 0.1098 0.5691; neighbours 2 O at 1.24–1.29 Å
O ×1 at 0.2420 0.8311 0.3736; neighbours 2 O at 1.27 Å
O ×1 at 0.6514 0.9034 0.9328; neighbours 1 O at 1.20 Å
O ×1 at 0.1076 0.2889 0.2459; neighbours 1 O at 1.21 Å
O ×1 at 0.7976 0.9808 0.5535; neighbours 1 O at 1.29 Å, 1 Zn at 2.21 Å
O ×1 at 0.2117 0.8850 0.4950; neighbours 1 O at 1.27 Å
O ×1 at 0.2526 0.2213 0.1775; neighbours 1 O at 1.21 Å
O ×1 at 0.5116 0.9662 0.0102; neighbours 1 O at 1.20 Å
F ×1 at 0.9395 0.1531 0.0514; neighbours 1 P at 1.54 Å
F ×1 at 0.2587 0.8731 0.8196; neighbours 1 P at 1.54 Å
F ×1 at 0.1405 0.2880 0.6734; neighbours 1 P at 1.54 Å
F ×1 at 0.9130 0.5875 0.4195; neighbours 1 P at 1.54 Å
Volume 253.4 Å³ per formula unit, formation energy -631 kcal/mol

---

CaIrIn2
Space group Pnma (No. 62), 32 atoms in the conventional cell
Cell: a = 15.800 Å, b = 7.738 Å, c = 5.725 Å
Ca ×4 at 0.3621 0.7500 0.4633; neighbours 3 Ir at 2.95–3.16 Å, 10 In at 3.27–3.46 Å, 3 Ca at 4.10–4.15 Å
Ca ×4 at 0.1027 0.7500 0.7475; neighbours 3 Ir at 3.03–3.25 Å, 10 In at 3.25–3.53 Å, 3 Ca at 4.10–4.15 Å
In ×8 at 0.9607 0.4460 0.7486; neighbours 3 Ir at 2.74–2.78 Å, 4 In at 3.03–3.24 Å, 5 Ca at 3.25–3.41 Å
In ×8 at 0.2878 0.9505 0.9632; neighbours 3 Ir at 2.70–2.73 Å, 4 In at 3.09–3.20 Å, 5 Ca at 3.31–3.53 Å
Ir ×4 at 0.1865 0.7500 0.2284; neighbours 6 In at 2.70–2.78 Å, 3 Ca at 3.05–3.25 Å
Ir ×4 at 0.9296 0.7500 0.5179; neighbours 6 In at 2.73–2.76 Å, 3 Ca at 2.95–3.16 Å
Volume 87.5 Å³ per formula unit, formation energy -43 kcal/mol


Relaxed crystal structures (±0.05 eV/atom)

Pr4MnSb9
Space group C2/m (No. 12), 56 atoms in the conventional cell
Cell: a = 23.908 Å, b = 4.174 Å, c = 15.616 Å, β = 98.01 °
Pr ×4 at 0.9332 0.0000 0.1062; neighbours 9 Sb at 3.20–3.43 Å, 6 Pr at 4.17–4.91 Å
Pr ×4 at 0.9403 0.0000 0.6801; neighbours 9 Sb at 3.19–3.65 Å, 5 Pr at 4.17–5.02 Å
Pr ×4 at 0.8878 0.0000 0.3572; neighbours 9 Sb at 3.21–3.41 Å, 1 Mn at 3.87 Å, 5 Pr at 4.17–5.02 Å
Pr ×4 at 0.7942 0.0000 0.8880; neighbours 9 Sb at 3.20–3.39 Å, 5 Pr at 4.17–4.81 Å
Mn ×4 at 0.7277 0.0000 0.3736; neighbours 6 Sb at 2.81–2.89 Å, 1 Pr at 3.87 Å
Sb ×4 at 0.9284 0.0000 0.8857; neighbours 4 Sb at 3.05–3.10 Å, 4 Pr at 3.21–3.43 Å
Sb ×2 at 0.5000 0.0000 0.0000; neighbours 4 Sb at 3.10 Å, 4 Pr at 3.22 Å
Sb ×4 at 0.8079 0.0000 0.1668; neighbours 4 Sb at 3.00–3.07 Å, 4 Pr at 3.24–3.30 Å
Sb ×4 at 0.5918 0.0000 0.4806; neighbours 4 Sb at 3.07–3.14 Å, 4 Pr at 3.26 Å
Sb ×2 at 0.0000 0.0000 0.5000; neighbours 4 Sb at 3.07 Å, 4 Pr at 3.24–3.33 Å
Sb ×4 at 0.6400 0.0000 0.2263; neighbours 1 Mn at 2.89 Å, 2 Sb at 3.05 Å, 4 Pr at 3.29–3.31 Å
Sb ×4 at 0.6667 0.0000 0.9600; neighbours 2 Sb at 3.00 Å, 5 Pr at 3.20–3.39 Å
Sb ×4 at 0.7848 0.5000 0.3019; neighbours 2 Mn at 2.81 Å, 2 Sb at 3.07 Å, 3 Pr at 3.25–3.29 Å
Sb ×4 at 0.6891 0.5000 0.4747; neighbours 3 Mn at 2.85–2.87 Å, 2 Sb at 3.14 Å, 2 Pr at 3.41–3.65 Å
Sb ×4 at 0.9604 0.5000 0.2620; neighbours 6 Pr at 3.19 Å
Volume 385.7 Å³ per formula unit, formation energy -0.876 eV/atom

Sm30Ir65P52
Space group Pm (No. 6), 147 atoms in the conventional cell
Cell: a = 13.195 Å, b = 3.926 Å, c = 46.934 Å, β = 95.40 °
Sm: neighbours 6 to 8 P at 2.77–3.80 Å, 8 to 10 Ir at 2.98–3.64 Å, 3 to 6 Sm at 3.93–4.92 Å
P: neighbours 4 to 7 Ir at 2.25–2.64 Å, 2 to 5 Sm at 2.77–3.80 Å
Ir: neighbours 3 to 4 P at 2.25–2.64 Å, 0 to 5 Ir at 2.68–2.91 Å, 3 to 6 Sm at 2.98–3.64 Å
Volume 2420.4 Å³ per formula unit, formation energy -1.034 eV/atom

Ag2TiO3
Space group C2/c (No. 15), 48 atoms in the conventional cell
Cell: a = 16.749 Å, b = 7.594 Å, c = 5.007 Å, β = 102.40 °
Ti ×8 at 0.5773 0.1227 0.6098; neighbours 6 O at 1.82–2.19 Å
Ag ×8 at 0.7515 0.6276 0.2677; neighbours 2 O at 2.09 Å
Ag ×8 at 0.5966 0.5991 0.5779; neighbours 4 O at 2.27–2.70 Å
O ×8 at 0.6368 0.9314 0.4687; neighbours 2 Ti at 1.90–1.98 Å, 2 Ag at 2.09–2.70 Å
O ×8 at 0.6370 0.6927 0.0256; neighbours 1 Ti at 1.82 Å, 3 Ag at 2.10–2.35 Å
O ×4 at 0.5000 0.2694 0.7500; neighbours 2 Ti at 1.95 Å, 2 Ag at 2.27 Å
O ×4 at 0.5000 0.0745 0.2500; neighbours 4 Ti at 2.01–2.19 Å
Volume 77.8 Å³ per formula unit, formation energy -1.707 eV/atom